Crystal structures of Mg14CuSi (computed, from a machine-learned potential, ±2 kcal/mol)

1) Amm2, 337.5 Å³ per formula unit, energy above the lowest 0.0 kcal/mol; a = 9.899 Å, b = 6.354 Å, c = 10.733 Å
   Mg: 8 to 12 Mg at 2.99–3.32 Å, 0 to 1 Cu at 2.80–2.97 Å, 0 to 1 Si at 2.85–3.03 Å
   Cu: 8 Mg at 2.80–2.97 Å
   Si: 8 Mg at 2.85–3.03 Å

2) P-6m2, 333.4 Å³ per formula unit, energy above the lowest 1.4 kcal/mol; a = 6.215 Å, c = 9.968 Å
   Mg: 10 to 12 Mg at 3.03–3.19 Å, 0 to 2 Cu at 3.02–3.11 Å, 0 to 2 Si at 3.06–3.11 Å
   Cu: 12 Mg at 3.02–3.11 Å
   Si: 12 Mg at 3.06–3.11 Å

* * *

Crystal structures of Mg14CuYO16 (±7 meV/atom)

A) Pmmm, 311.1 Å³ per formula unit, relative energy 5 meV/atom; a = 4.257 Å, b = 8.527 Å, c = 8.570 Å
   Y: 6 O at 2.13–2.22 Å
   Mg: 6 O at 1.98–2.30 Å
   Cu: 6 O at 2.13–2.29 Å
   O: 4 to 6 Mg at 1.98–2.30 Å, 0 to 2 Y at 2.13–2.22 Å, 0 to 2 Cu at 2.13–2.29 Å

B) P4/mmm, 310.7 Å³ per formula unit, relative energy 0 meV/atom; a = 8.545 Å, c = 4.255 Å
   Y: 6 O at 2.13–2.20 Å
   Mg: 6 O at 2.01–2.27 Å
   Cu: 6 O at 2.13–2.26 Å
   O: 4 to 6 Mg at 2.01–2.27 Å, 0 to 2 Y at 2.13–2.20 Å, 0 to 2 Cu at 2.13–2.26 Å